Relaxed crystal structure (computed, ±3 kJ/mol per atom)

### LiVS2O8
Space group P1 (No. 1), 96 atoms in the conventional cell
Cell: a = 8.922 Å, b = 9.111 Å, c = 13.357 Å, α = 89.68 °, β = 89.72 °, γ = 89.87 °
Li: neighbours 5 to 6 O at 1.89–2.49 Å
V: neighbours 6 O at 1.93–2.08 Å
S: neighbours 4 O at 1.41–1.53 Å
O: neighbours 1 S at 1.41–1.53 Å, 0 to 1 V at 1.93–2.08 Å, 0 to 2 Li at 1.89–2.49 Å
Volume 135.7 Å³ per formula unit, formation energy -2246 kJ/mol